## Relaxed crystal structures (calculated, ±6 kJ/mol per atom)

Ni21In2P6
Space group Fm-3m (No. 225), 116 atoms in the conventional cell
Cell: a = 11.040 Å
In ×8 at 0.2500 0.2500 0.7500; neighbours 16 Ni at 2.57–3.00 Å
Ni ×32 at 0.1156 0.8844 0.6156; neighbours 3 P at 2.25 Å, 9 Ni at 2.55–2.73 Å, 1 In at 2.57 Å
Ni ×48 at 0.3260 0.0000 0.6740; neighbours 2 P at 2.16 Å, 10 Ni at 2.37–2.73 Å, 2 In at 3.00 Å
Ni ×4 at 0.5000 0.0000 0.5000; neighbours 12 Ni at 2.72 Å
P ×24 at 0.0000 0.0000 0.2627; neighbours 8 Ni at 2.16–2.25 Å
Volume 336.4 Å³ per formula unit, formation energy -1261 kJ/mol

PaNi2In
Space group Fm-3m (No. 225), 16 atoms in the conventional cell
Cell: a = 6.491 Å
Pa ×4 at 0.5000 0.0000 0.0000; neighbours 8 Ni at 2.81 Å, 6 In at 3.25 Å, 12 Pa at 4.59 Å
In ×4 at 0.5000 0.0000 0.5000; neighbours 8 Ni at 2.81 Å, 6 Pa at 3.25 Å
Ni ×8 at 0.2500 0.7500 0.2500; neighbours 4 In at 2.81 Å, 4 Pa at 2.81 Å
Volume 68.4 Å³ per formula unit, formation energy -166 kJ/mol

PmNi2In
Space group Fm-3m (No. 225), 16 atoms in the conventional cell
Cell: a = 6.534 Å
Pm ×4 at 0.0000 0.0000 0.0000; neighbours 8 Ni at 2.83 Å, 6 In at 3.27 Å, 12 Pm at 4.62 Å
In ×4 at 0.5000 0.5000 0.5000; neighbours 8 Ni at 2.83 Å, 6 Pm at 3.27 Å
Ni ×8 at 0.2500 0.7500 0.7500; neighbours 4 Pm at 2.83 Å, 4 In at 2.83 Å
Volume 69.8 Å³ per formula unit, formation energy -153 kJ/mol

Pr11Ni4In9
Space group Cmmm (No. 65), 48 atoms in the conventional cell
Cell: a = 14.692 Å, b = 21.980 Å, c = 3.724 Å
Pr ×2 at 0.5000 0.0000 0.5000; neighbours 8 In at 3.28 Å, 6 Pr at 3.52–4.59 Å
Pr ×4 at 0.8124 0.0000 0.5000; neighbours 4 Ni at 2.96 Å, 6 In at 3.33–3.38 Å, 7 Pr at 3.72–4.59 Å
Pr ×8 at 0.7443 0.1715 0.5000; neighbours 2 Ni at 2.83 Å, 6 In at 3.22–3.48 Å, 6 Pr at 3.46–3.90 Å
Pr ×4 at 0.5000 0.3744 0.5000; neighbours 4 Ni at 2.97 Å, 6 In at 3.33–3.38 Å, 7 Pr at 3.72–4.71 Å
Pr ×4 at 0.5000 0.1600 0.5000; neighbours 8 In at 3.33–3.52 Å, 6 Pr at 3.52–4.71 Å
In ×8 at 0.6015 0.2655 0.0000; neighbours 1 In at 2.98 Å, 1 Ni at 3.01 Å, 8 Pr at 3.24–3.48 Å
In ×8 at 0.6512 0.0695 0.0000; neighbours 1 Ni at 2.96 Å, 1 In at 3.06 Å, 8 Pr at 3.22–3.52 Å
In ×2 at 0.0000 0.0000 0.0000; neighbours 4 Ni at 3.19 Å, 8 Pr at 3.33 Å
Ni ×8 at 0.8464 0.1023 0.0000; neighbours 6 Pr at 2.83–2.97 Å, 3 In at 2.96–3.19 Å
Volume 601.3 Å³ per formula unit, formation energy -1406 kJ/mol

PrNiIn
Space group Amm2 (No. 38), 6 atoms in the conventional cell
Cell: a = 3.922 Å, b = 4.034 Å, c = 8.581 Å
Pr ×2 at 0.0000 0.0000 0.3610; neighbours 6 Ni at 2.97–3.87 Å, 6 In at 3.27 Å, 8 Pr at 3.92–4.74 Å
In ×2 at 0.5000 0.5000 0.1664; neighbours 3 Ni at 2.61–2.63 Å, 6 Pr at 3.27 Å
Ni ×2 at 0.5000 0.5000 0.4728; neighbours 3 In at 2.61–2.63 Å, 6 Pr at 2.97–3.87 Å
Volume 67.9 Å³ per formula unit, formation energy -134 kJ/mol

Pr4Ni7In8
Space group Cmmm (No. 65), 76 atoms in the conventional cell
Cell: a = 14.491 Å, b = 23.789 Å, c = 4.328 Å
Pr ×4 at 0.6843 0.0000 0.5000; neighbours 8 Ni at 2.78–3.57 Å, 8 In at 3.37–3.44 Å, 4 Pr at 4.20–4.33 Å
Pr ×8 at 0.1715 0.3236 0.5000; neighbours 5 Ni at 2.80–4.05 Å, 10 In at 3.28–3.45 Å, 5 Pr at 4.18–4.97 Å
Pr ×4 at 0.0000 0.8939 0.0000; neighbours 10 Ni at 3.06–3.27 Å, 8 In at 3.28–3.52 Å, 3 Pr at 4.33–5.05 Å
In ×4 at 0.0000 0.3097 0.0000; neighbours 2 Ni at 2.65 Å, 6 In at 2.99–3.29 Å, 4 Pr at 3.31 Å
In ×4 at 0.0000 0.4137 0.5000; neighbours 4 Ni at 2.58 Å, 4 In at 2.98–3.29 Å, 4 Pr at 3.28–3.37 Å
In ×8 at 0.1587 0.7830 0.0000; neighbours 2 Ni at 2.64 Å, 5 In at 3.08–3.19 Å, 5 Pr at 3.34–3.50 Å
In ×2 at 0.0000 0.5000 0.0000; neighbours 4 Ni at 2.66 Å, 4 In at 2.98 Å, 4 Pr at 3.44 Å
In ×2 at 0.0000 0.0000 0.5000; neighbours 8 Ni at 2.48–2.78 Å, 4 Pr at 3.32 Å
In ×8 at 0.2255 0.0943 0.0000; neighbours 6 Ni at 2.59–2.89 Å, 1 In at 3.08 Å, 5 Pr at 3.28–3.38 Å
In ×4 at 0.0000 0.7771 0.5000; neighbours 2 Ni at 2.58 Å, 6 In at 2.99–3.16 Å, 4 Pr at 3.45–3.52 Å
Ni ×8 at 0.5956 0.9047 0.0000; neighbours 5 In at 2.58–2.66 Å, 1 Ni at 2.77 Å, 4 Pr at 3.10–3.39 Å
Ni ×8 at 0.1462 0.9455 0.5000; neighbours 4 Ni at 2.39–2.59 Å, 3 In at 2.48–2.63 Å, 4 Pr at 2.78–3.92 Å
Ni ×4 at 0.1199 0.0000 0.0000; neighbours 4 Ni at 2.55 Å, 4 In at 2.72–2.78 Å, 4 Pr at 3.06–3.57 Å
Ni ×8 at 0.1387 0.1547 0.5000; neighbours 1 Ni at 2.39 Å, 5 In at 2.58–2.89 Å, 4 Pr at 2.80–4.05 Å
Volume 373.0 Å³ per formula unit, formation energy -934 kJ/mol